Relaxed crystal structure (computed, machine-learned potential, ±3 kJ/mol per atom)

Na6Y5Ta3Si6S6O48
Space group P1 (No. 1), 222 atoms in the conventional cell
Cell: a = 8.848 Å, b = 15.574 Å, c = 23.151 Å, α = 89.84 °, β = 88.99 °, γ = 89.31 °
Na: neighbours 4 to 7 O at 2.26–3.03 Å
Y: neighbours 6 to 8 O at 2.08–2.77 Å
Ta: neighbours 6 O at 1.82–2.28 Å
Si: neighbours 4 O at 1.56–1.73 Å
S: neighbours 4 O at 1.44–1.53 Å
O: neighbours 0 to 1 Si at 1.56–1.73 Å, 0 to 2 Y at 2.08–2.77 Å, 0 to 1 S at 1.44–1.53 Å, 0 to 3 Na at 2.26–3.03 Å, 0 to 1 Ta at 1.82–2.28 Å
Volume 1063.1 Å³ per formula unit, formation energy -19129 kJ/mol